Lowest-energy products of mixtures of solids, 0 K (calculated, from a machine-learned potential)

CeI3 + Ac: no products of lower energy found

AsF3 + Eu ⟶ As + EuF3
Formation energies (eV): AsF3 -9.006; Eu 0.000; As 0.000; EuF3 -16.673.
ΔE = 1×(0.000) + 1×(-16.673) − 1×(-9.006) − 1×(0.000) ≈ -7.67 ± 0.1 eV

3 V2O5 + 10 Ce ⟶ 6 V + 5 Ce2O3
Formation energies (eV): V2O5 -16.271; Ce 0.000; V 0.000; Ce2O3 -18.759.
ΔE = 6×(0.000) + 5×(-18.759) − 3×(-16.271) − 10×(0.000) ≈ -44.98 ± 0.6 eV

Bond lengths by coordination number

bond,neighbours,"average length, median (Å)","average length, middle 80% (Å)",crystals,example
Ce(III)–I,6,3.08,3.07–3.08,12,Cs2LiCeI6
Pr(III)–I,6,3.06,3.06–3.07,13,Rb2NaPrI6
Nd(III)–I,6,3.05,3.04–3.05,10,Cs2AgNdI6

Lowest-energy products of mixtures of solids, 0 K

CeI3 + BI3: no products of lower energy found
Lu2Te3 + UTe3: no products of lower energy found
SbI3 + LaI3: no products of lower energy found